# Relaxed crystal structures (calculated, machine-learned potential, ±0.05 eV/atom)

LiCrP4O12
Space group C2/m (No. 12), 72 atoms in the conventional cell
Cell: a = 16.895 Å, b = 12.110 Å, c = 5.082 Å, β = 101.04 °
Li ×4 at 0.0884 0.5000 0.0420
Cr ×4 at 0.7500 0.7500 0.5000
P ×8 at 0.3148 0.3793 0.0325
P ×8 at 0.0785 0.7133 0.6713
O ×8 at 0.7479 0.3462 0.8117
O ×8 at 0.1395 0.2991 0.4955
O ×4 at 0.0000 0.7682 0.5000
O ×8 at 0.7089 0.6257 0.2641
O ×8 at 0.9417 0.6167 0.1816
O ×8 at 0.8954 0.1863 0.1266
O ×4 at 0.6545 0.5000 0.8846
Volume 255.2 Å³ per formula unit, formation energy -2.445 eV/atom

---

ScAg2
Space group I4/mmm (No. 139), 6 atoms in the conventional cell
Cell: a = 3.505 Å, c = 8.874 Å
Sc ×2 at 0.5000 0.5000 0.5000
Ag ×4 at 0.5000 0.5000 0.1672
Volume 54.5 Å³ per formula unit, formation energy -0.273 eV/atom
Same arrangement of atoms: MnAu2, TiPd2, HfPd2

---

Pr3Si2Cl3O7
Space group P2_1 (No. 4), 30 atoms in the conventional cell
Cell: a = 5.274 Å, b = 11.955 Å, c = 7.780 Å, β = 108.84 °
Pr ×2 at 0.7072 0.1039 0.5300
Pr ×2 at 0.9737 0.1241 0.0815
Pr ×2 at 0.5582 0.3809 0.2006
Si ×2 at 0.3893 0.1770 0.8189
Si ×2 at 0.7867 0.7896 0.5648
Cl ×2 at 0.8424 0.5035 0.5563
Cl ×2 at 0.4593 0.5073 0.8324
Cl ×2 at 0.9884 0.8794 0.0087
O ×2 at 0.7295 0.9171 0.6002
O ×2 at 0.4133 0.5734 0.1935
O ×2 at 0.9029 0.2510 0.3767
O ×2 at 0.9075 0.6371 0.1916
O ×2 at 0.4404 0.7384 0.9972
O ×2 at 0.6488 0.7197 0.6932
O ×2 at 0.6139 0.7497 0.3602
Volume 232.1 Å³ per formula unit, formation energy -3.355 eV/atom

---

CrRh
Space group P-6m2 (No. 187), 2 atoms in the conventional cell
Cell: a = 2.659 Å, c = 4.204 Å
Cr ×1 at 0.6667 0.3333 0.0000
Rh ×1 at 0.3333 0.6667 0.5000
Volume 25.8 Å³ per formula unit, formation energy -0.039 eV/atom
Same arrangement of atoms: BaCe, TbPu, ScHf, LaAc

---

HIO3
Space group Pbca (No. 61), 40 atoms in the conventional cell
Cell: a = 5.612 Å, b = 6.041 Å, c = 14.984 Å
H ×8 at 0.6346 0.8338 0.0005
I ×8 at 0.5073 0.6669 0.6547
O ×8 at 0.2498 0.9814 0.2930
O ×8 at 0.6602 0.7309 0.0515
O ×8 at 0.3494 0.4449 0.6022
Volume 63.5 Å³ per formula unit, formation energy -0.512 eV/atom

---

Fe4C
Space group P-43m (No. 215), 5 atoms in the conventional cell
Cell: a = 3.846 Å
Fe ×4 at 0.2689 0.2689 0.2689
C ×1 at 0.0000 0.0000 0.0000
Volume 56.9 Å³ per formula unit, formation energy 0.591 eV/atom